Relaxed crystal structure (calculated, ±0.05 eV per atom)

KNdH2S2O9
Space group P2_1/c (No. 14), 60 atoms in the conventional cell
Cell: a = 9.992 Å, b = 8.402 Å, c = 10.199 Å, β = 118.10 °
K ×4 at 0.7849 0.8158 0.8092; neighbours 10 O at 2.76–3.55 Å
Nd ×4 at 0.2650 0.6608 0.0372; neighbours 9 O at 2.39–2.63 Å
H ×4 at 0.4005 0.0079 0.0869; neighbours 1 O at 0.97 Å
H ×4 at 0.2720 0.9871 0.9247; neighbours 1 O at 0.97 Å
S ×4 at 0.5176 0.3117 0.1072; neighbours 4 O at 1.46–1.48 Å
S ×4 at 0.0456 0.6323 0.1770; neighbours 4 O at 1.46–1.48 Å
O ×4 at 0.5320 0.1718 0.2011; neighbours 1 S at 1.48 Å, 1 Nd at 2.48 Å, 1 K at 3.12 Å
O ×4 at 0.4029 0.4163 0.1117; neighbours 1 S at 1.46 Å, 1 Nd at 2.39 Å, 1 K at 3.07 Å
O ×4 at 0.6674 0.3904 0.1672; neighbours 1 S at 1.48 Å, 1 Nd at 2.51 Å, 1 K at 2.82 Å
O ×4 at 0.4763 0.2623 0.9547; neighbours 1 S at 1.47 Å, 1 Nd at 2.63 Å, 1 K at 2.76 Å
O ×4 at 0.0664 0.7118 0.3130; neighbours 1 S at 1.46 Å, 1 Nd at 2.46 Å, 1 K at 2.80 Å
O ×4 at 0.8994 0.5496 0.1131; neighbours 1 S at 1.46 Å, 1 Nd at 2.41 Å, 2 K at 2.96–3.55 Å
O ×4 at 0.0474 0.7480 0.0687; neighbours 1 S at 1.48 Å, 1 Nd at 2.46 Å, 1 K at 2.77 Å
O ×4 at 0.1732 0.5213 0.2102; neighbours 1 S at 1.48 Å, 1 Nd at 2.62 Å, 1 K at 2.88 Å
O ×4 at 0.3010 0.9603 0.0275; neighbours 2 H at 0.97 Å, 1 Nd at 2.55 Å, 1 K at 2.90 Å
Volume 188.8 Å³ per formula unit, formation energy −31.79 eV per formula unit

---

Relaxed crystal structures

### Er5Rh4Ge10
Space group P4/mbm (No. 127), 38 atoms in the conventional cell
Cell: a = 12.831 Å, c = 4.238 Å
Er ×2 at 0.5000 0.5000 0.0000; neighbours 12 Ge at 2.92–3.30 Å, 4 Rh at 3.16 Å, 2 Er at 4.24 Å
Er ×4 at 0.6747 0.1747 0.5000; neighbours 8 Ge at 2.88–3.08 Å, 4 Rh at 3.07 Å, 5 Er at 3.78–4.24 Å
Er ×4 at 0.8869 0.3869 0.5000; neighbours 10 Ge at 3.19–3.31 Å, 4 Rh at 3.28 Å, 6 Er at 3.78–4.24 Å
Ge ×4 at 0.5669 0.0669 0.0000; neighbours 1 Ge at 2.43 Å, 2 Rh at 2.48 Å, 6 Er at 2.88–3.19 Å
Ge ×8 at 0.6617 0.7004 0.0000; neighbours 2 Rh at 2.42–2.53 Å, 1 Ge at 2.50 Å, 5 Er at 3.00–3.30 Å
Ge ×8 at 0.6571 0.5040 0.5000; neighbours 2 Rh at 2.41 Å, 2 Ge at 2.85 Å, 4 Er at 2.92–3.31 Å
Rh ×8 at 0.7454 0.5215 0.0000; neighbours 5 Ge at 2.41–2.53 Å, 5 Er at 3.07–3.28 Å
Volume 348.8 Å³ per formula unit, formation energy -16.64 eV per formula unit
Same arrangement of atoms: Dy5Rh4Ge10, Er5Ir4Ge10, Y5Ir4Ge10, Ho5Rh4Ge10

### Li2NiSiO4
Space group Pna2_1 (No. 33), 32 atoms in the conventional cell
Cell: a = 10.871 Å, b = 4.871 Å, c = 6.128 Å
Li ×4 at 0.5918 0.7060 0.8710; neighbours 4 O at 1.91–2.02 Å
Li ×4 at 0.6738 0.2052 0.1177; neighbours 4 O at 1.92–1.99 Å
Si ×4 at 0.6661 0.1957 0.6183; neighbours 4 O at 1.63 Å
Ni ×4 at 0.5817 0.7069 0.3612; neighbours 4 O at 1.94–1.99 Å
O ×4 at 0.5969 0.3049 0.8381; neighbours 1 Si at 1.63 Å, 1 Ni at 1.95 Å, 2 Li at 1.97 Å
O ×4 at 0.5932 0.3020 0.3997; neighbours 1 Si at 1.64 Å, 1 Ni at 1.99 Å, 2 Li at 1.99–2.02 Å
O ×4 at 0.6634 0.8609 0.6149; neighbours 1 Si at 1.63 Å, 2 Li at 1.91–1.92 Å, 1 Ni at 1.94 Å
O ×4 at 0.6919 0.8034 0.1213; neighbours 1 Si at 1.63 Å, 2 Li at 1.94–1.97 Å, 1 Ni at 1.95 Å
Volume 81.1 Å³ per formula unit, formation energy -19.35 eV per formula unit

### Mg3Cu2Si3O12
Space group Ia-3d (No. 230), 160 atoms in the conventional cell
Cell: a = 11.496 Å
Mg ×24 at 0.1250 0.0000 0.2500; neighbours 8 O at 2.20–2.31 Å
Cu ×16 at 0.2500 0.7500 0.7500; neighbours 6 O at 1.94 Å
Si ×24 at 0.7500 0.1250 0.0000; neighbours 4 O at 1.63 Å
O ×96 at 0.3435 0.0330 0.5547; neighbours 1 Si at 1.63 Å, 1 Cu at 1.94 Å, 2 Mg at 2.20–2.31 Å
Volume 189.9 Å³ per formula unit, formation energy -48.55 eV per formula unit
Same arrangement of atoms: Ca3Cu2Ge3O12, Li3Er3Te2O12, Ca3Zn3Te2O12, Sr3Sc2Si3O12

### Ba4Hf3O10
Space group I4/mmm (No. 139), 34 atoms in the conventional cell
Cell: a = 4.161 Å, c = 30.035 Å
Ba ×4 at 0.0000 0.0000 0.4312; neighbours 12 O at 2.93–2.95 Å
Ba ×4 at 0.5000 0.5000 0.2037; neighbours 9 O at 2.63–2.95 Å
Hf ×2 at 0.0000 0.0000 0.0000; neighbours 6 O at 2.08 Å
Hf ×4 at 0.5000 0.5000 0.3605; neighbours 6 O at 2.08–2.11 Å
O ×4 at 0.5000 0.5000 0.4307; neighbours 2 Hf at 2.08–2.11 Å, 4 Ba at 2.94 Å
O ×4 at 0.5000 0.5000 0.2914; neighbours 1 Hf at 2.08 Å, 5 Ba at 2.63–2.95 Å
O ×4 at 0.5000 0.0000 0.0000; neighbours 2 Hf at 2.08 Å, 4 Ba at 2.93 Å
O ×8 at 0.0000 0.5000 0.1386; neighbours 2 Hf at 2.08 Å, 4 Ba at 2.86–2.95 Å
Volume 260.0 Å³ per formula unit, formation energy -62.04 eV per formula unit
Same arrangement of atoms: Ba4Pb3O10, Eu4Ti3O10, Sr4Cr3O10, Ni3La4O10